## Mg3Mo12Se16 polymorphs (computed, machine-learned potential, ±20 kJ/mol)

1) P1, 624.3 Å³ per formula unit, relative energy 990.6 kJ/mol; a = 6.878 Å, b = 7.042 Å, c = 14.981 Å, α = 76.6 °, β = 83.2 °, γ = 62.2 °
   Mg: 5 to 6 Se at 2.48–2.93 Å
   Mo: 1 to 5 Mo at 2.55–2.88 Å, 3 to 6 Se at 2.43–2.86 Å
   Se: 1 to 5 Mo at 2.43–2.86 Å, 0 to 3 Mg at 2.48–2.93 Å

2) P-1, 631.2 Å³ per formula unit, relative energy 0.0 kJ/mol; a = 6.815 Å, b = 6.891 Å, c = 13.621 Å, α = 94.2 °, β = 93.5 °, γ = 97.2 °
   Mg: 6 Se at 2.52–2.97 Å
   Mo: 5 Se at 2.52–2.81 Å, 4 Mo at 2.62–2.71 Å
   Se: 3 to 4 Mo at 2.52–2.81 Å, 0 to 2 Mg at 2.52–2.97 Å

---

## MnMoH2SeO7 polymorphs (±7 meV/atom)

a) P2_1, 143.7 Å³ per formula unit, energy above the lowest 3 meV/atom; a = 6.460 Å, b = 12.674 Å, c = 7.018 Å, β = 90.2 °
   Mn: 7 O at 2.12–2.37 Å
   Mo: 6 O at 1.72–2.24 Å
   H: 1 O at 0.97 Å
   Se: 3 O at 1.68–1.72 Å
   O: 0 to 1 Se at 1.68–1.72 Å, 1 Mn at 2.12–2.37 Å, 0 to 2 Mo at 1.72–2.24 Å, 0 to 2 H at 0.97 Å
b) P-1, 140.4 Å³ per formula unit, energy above the lowest 0 meV/atom; a = 4.995 Å, b = 6.745 Å, c = 8.994 Å, α = 91.6 °, β = 97.3 °, γ = 110.5 °
   Mn: 6 O at 2.09–2.23 Å
   Mo: 6 O at 1.72–2.28 Å
   H: 1 O at 0.97 Å
   Se: 3 O at 1.66–1.80 Å
   O: 0 to 2 H at 0.97 Å, 0 to 1 Mn at 2.09–2.23 Å, 0 to 1 Se at 1.66–1.80 Å, 0 to 2 Mo at 1.72–2.28 Å